Crystal structures (computed, from a machine-learned potential, ±0.7 kcal/mol per atom)

### K2CuNbS4
Space group Fddd (No. 70), 64 atoms in the conventional cell
Cell: a = 5.533 Å, b = 12.966 Å, c = 22.768 Å
K ×16; neighbours 8 S at 3.34–3.48 Å
Nb ×8; neighbours 4 S at 2.28 Å, 2 Cu at 2.77 Å
Cu ×8; neighbours 4 S at 2.34 Å, 2 Nb at 2.77 Å
S ×32; neighbours 1 Nb at 2.28 Å, 1 Cu at 2.34 Å, 4 K at 3.34–3.48 Å
Volume 204.2 Å³ per formula unit, formation energy -218 kcal/mol

### K3Cu3TaNbS8
Space group C2 (No. 5), 64 atoms in the conventional cell
Cell: a = 23.431 Å, b = 5.532 Å, c = 14.082 Å, β = 120.55 °
K ×4; neighbours 8 S at 3.25–3.47 Å
K ×4; neighbours 8 S at 3.17–3.96 Å
K ×4; neighbours 8 S at 3.16–3.94 Å
Ta ×4; neighbours 4 S at 2.26–2.30 Å, 3 Cu at 2.77 Å
Nb ×4; neighbours 4 S at 2.26–2.30 Å, 3 Cu at 2.77 Å
Cu ×4; neighbours 4 S at 2.34–2.36 Å, 2 Ta at 2.77 Å
Cu ×4; neighbours 4 S at 2.34–2.35 Å, 2 Nb at 2.77 Å
Cu ×2; neighbours 4 S at 2.34 Å, 2 Ta at 2.77 Å
Cu ×2; neighbours 4 S at 2.34 Å, 2 Nb at 2.77 Å
S ×4; neighbours 1 Ta at 2.26 Å, 1 Cu at 2.34 Å, 4 K at 3.16–3.96 Å
S ×4; neighbours 1 Nb at 2.26 Å, 1 Cu at 2.34 Å, 4 K at 3.17–3.94 Å
S ×4; neighbours 1 Ta at 2.30 Å, 2 Cu at 2.35 Å, 2 K at 3.40–3.56 Å
S ×4; neighbours 1 Nb at 2.30 Å, 2 Cu at 2.34 Å, 2 K at 3.40–3.56 Å
S ×4; neighbours 1 Ta at 2.30 Å, 2 Cu at 2.34–2.36 Å, 2 K at 3.27–3.47 Å
S ×4; neighbours 1 Nb at 2.30 Å, 2 Cu at 2.34–2.35 Å, 2 K at 3.27–3.47 Å
S ×4; neighbours 1 Ta at 2.28 Å, 1 Cu at 2.36 Å, 4 K at 3.26–3.34 Å
S ×4; neighbours 1 Nb at 2.28 Å, 1 Cu at 2.35 Å, 4 K at 3.25–3.34 Å
Volume 393.0 Å³ per formula unit, formation energy -400 kcal/mol